# Crystal structures (computed, ±0.03 eV/atom)

CsK2ScCl6
Space group Fm-3m (No. 225), 40 atoms in the conventional cell
Cell: a = 11.258 Å
Cs ×4; neighbours 6 Cl at 3.16 Å
K ×8; neighbours 12 Cl at 4.00 Å
Sc ×4; neighbours 6 Cl at 2.47 Å
Cl ×24; neighbours 1 Sc at 2.47 Å, 1 Cs at 3.16 Å, 4 K at 4.00 Å
Volume 356.7 Å³ per formula unit, formation energy -2.258 eV/atom

Cs2KScCl6
Space group Fm-3m (No. 225), 40 atoms in the conventional cell
Cell: a = 10.782 Å
Cs ×8; neighbours 12 Cl at 3.82 Å
K ×4; neighbours 6 Cl at 2.92 Å
Sc ×4; neighbours 6 Cl at 2.47 Å
Cl ×24; neighbours 1 Sc at 2.47 Å, 1 K at 2.92 Å, 4 Cs at 3.82 Å
Volume 313.4 Å³ per formula unit, formation energy -2.447 eV/atom

Cs2KTaCl6
Space group Fm-3m (No. 225), 40 atoms in the conventional cell
Cell: a = 10.754 Å
Cs ×8; neighbours 12 Cl at 3.81 Å
K ×4; neighbours 6 Cl at 2.91 Å
Ta ×4; neighbours 6 Cl at 2.47 Å
Cl ×24; neighbours 1 Ta at 2.47 Å, 1 K at 2.91 Å, 4 Cs at 3.81 Å
Volume 310.9 Å³ per formula unit, formation energy -1.930 eV/atom

Cs2KTbCl6
Space group Fm-3m (No. 225), 40 atoms in the conventional cell
Cell: a = 11.092 Å
Cs ×8; neighbours 12 Cl at 3.92 Å
K ×4; neighbours 6 Cl at 2.92 Å
Tb ×4; neighbours 6 Cl at 2.62 Å
Cl ×24; neighbours 1 Tb at 2.62 Å, 1 K at 2.92 Å, 4 Cs at 3.92 Å
Volume 341.2 Å³ per formula unit, formation energy -2.482 eV/atom

Cs2KTlCl6
Space group Fm-3m (No. 225), 40 atoms in the conventional cell
Cell: a = 10.907 Å
Cs ×8; neighbours 12 Cl at 3.86 Å
K ×4; neighbours 6 Cl at 2.91 Å
Tl ×4; neighbours 6 Cl at 2.55 Å
Cl ×24; neighbours 1 Tl at 2.55 Å, 1 K at 2.91 Å, 4 Cs at 3.86 Å
Volume 324.4 Å³ per formula unit, formation energy -1.765 eV/atom

Cs2KYbCl6
Space group Fm-3m (No. 225), 40 atoms in the conventional cell
Cell: a = 10.981 Å
Cs ×8; neighbours 12 Cl at 3.89 Å
K ×4; neighbours 6 Cl at 2.92 Å
Yb ×4; neighbours 6 Cl at 2.57 Å
Cl ×24; neighbours 1 Yb at 2.57 Å, 1 K at 2.92 Å, 4 Cs at 3.89 Å
Volume 331.1 Å³ per formula unit, formation energy -2.427 eV/atom